## Relaxed crystal structure (computed, ±3 kJ/mol per atom)

### KCu2GeS4
Space group I-42m (No. 121), 16 atoms in the conventional cell
Cell: a = 6.323 Å, c = 7.950 Å
K ×2 at 0.0000 0.0000 0.5000; neighbours 8 S at 2.98–3.22 Å
Cu ×4 at 0.0000 0.5000 0.7500; neighbours 4 S at 2.38 Å
Ge ×2 at 0.0000 0.0000 0.0000; neighbours 4 S at 2.21 Å
S ×8 at 0.1999 0.1999 0.1636; neighbours 1 Ge at 2.21 Å, 2 Cu at 2.38 Å, 2 K at 2.98–3.22 Å
Volume 158.9 Å³ per formula unit, formation energy -453 kJ/mol